Crystal structures (computed, machine-learned potential, ±0.05 eV/atom)

### IrGe3
Space group Fm-3m (No. 225), 16 atoms in the conventional cell
Cell: a = 6.346 Å
Ge ×8 at 0.7500 0.7500 0.7500; neighbours 4 Ge at 2.75 Å, 4 Ir at 2.75 Å
Ge ×4 at 0.5000 0.5000 0.5000; neighbours 8 Ge at 2.75 Å, 6 Ir at 3.17 Å
Ir ×4 at 0.0000 0.5000 0.5000; neighbours 14 Ge at 2.75–3.17 Å
Volume 63.9 Å³ per formula unit, formation energy 0.324 eV/atom

### VF4
Space group Cmmm (No. 65), 10 atoms in the conventional cell
Cell: a = 5.803 Å, b = 7.254 Å, c = 3.008 Å
V ×2 at 0.0000 0.0000 0.0000; neighbours 6 F at 1.72–1.93 Å
F ×4 at 0.5000 0.7376 0.0000; neighbours 1 V at 1.72 Å
F ×4 at 0.2088 0.0000 0.5000; neighbours 2 V at 1.93 Å
Volume 63.3 Å³ per formula unit, formation energy -2.814 eV/atom

### BaSi2
Space group P6/mmm (No. 191), 3 atoms in the conventional cell
Cell: a = 4.113 Å, c = 5.012 Å
Ba ×1 at 0.0000 0.0000 0.0000; neighbours 12 Si at 3.45 Å, 8 Ba at 4.11–5.01 Å
Si ×2 at 0.6667 0.3333 0.5000; neighbours 3 Si at 2.37 Å, 6 Ba at 3.45 Å
Volume 73.4 Å³ per formula unit, formation energy -0.376 eV/atom

### Na3SmV2O8
Space group P1 (No. 1), 14 atoms in the conventional cell
Cell: a = 5.110 Å, b = 5.320 Å, c = 7.720 Å, α = 89.26 °, β = 88.84 °, γ = 64.55 °
Na ×1 at 0.3610 0.2532 0.1981; neighbours 6 O at 2.26–2.92 Å
Na ×1 at 0.6751 0.6751 0.7907; neighbours 8 O at 2.21–3.02 Å
Na ×1 at 0.0338 0.9478 0.0039; neighbours 7 O at 2.35–3.01 Å
Sm ×1 at 0.9922 0.9716 0.4986; neighbours 8 O at 2.33–3.20 Å
V ×1 at 0.2844 0.3668 0.7447; neighbours 4 O at 1.67–1.74 Å
V ×1 at 0.7123 0.6433 0.2570; neighbours 4 O at 1.67–1.75 Å
O ×1 at 0.1359 0.3273 0.9317; neighbours 1 V at 1.67 Å, 3 Na at 2.32–2.54 Å
O ×1 at 0.5432 0.7880 0.0735; neighbours 1 V at 1.67 Å, 4 Na at 2.28–3.01 Å
O ×1 at 0.2370 0.7100 0.7378; neighbours 1 V at 1.74 Å, 3 Na at 2.21–2.98 Å, 1 Sm at 2.33 Å
O ×1 at 0.7830 0.2917 0.2726; neighbours 1 V at 1.75 Å, 3 Na at 2.34–2.92 Å, 1 Sm at 2.35 Å
O ×1 at 0.6451 0.1308 0.7241; neighbours 1 V at 1.73 Å, 1 Sm at 2.35 Å, 3 Na at 2.41–3.02 Å
O ×1 at 0.5019 0.8514 0.4222; neighbours 1 V at 1.72 Å, 2 Sm at 2.46–2.91 Å, 2 Na at 2.59–3.01 Å
O ×1 at 0.0674 0.3539 0.5823; neighbours 1 V at 1.71 Å, 2 Sm at 2.33–3.20 Å, 1 Na at 2.55 Å
O ×1 at 0.0277 0.6891 0.2627; neighbours 1 V at 1.73 Å, 2 Na at 2.26–2.42 Å, 1 Sm at 2.33 Å
Volume 189.5 Å³ per formula unit, formation energy -2.646 eV/atom